Relaxed crystal structures (calculated, machine-learned potential, ±0.03 eV/atom)

### LiCr4P3O12
Space group P-1 (No. 2), 40 atoms in the conventional cell
Cell: a = 7.083 Å, b = 8.689 Å, c = 8.767 Å, α = 90.53 °, β = 111.00 °, γ = 109.06 °
Li ×2; neighbours 3 O at 1.97–2.11 Å
Cr ×2; neighbours 6 O at 2.00–2.47 Å
Cr ×2; neighbours 6 O at 2.05–2.54 Å
Cr ×2; neighbours 6 O at 2.00–2.56 Å
Cr ×2; neighbours 4 O at 1.99 Å
P ×2; neighbours 4 O at 1.52–1.57 Å
P ×2; neighbours 4 O at 1.52–1.58 Å
P ×2; neighbours 4 O at 1.51–1.57 Å
O ×2; neighbours 1 P at 1.52 Å, 2 Cr at 2.05–2.47 Å
O ×2; neighbours 1 P at 1.51 Å, 2 Cr at 2.05–2.46 Å
O ×2; neighbours 1 P at 1.57 Å, 2 Cr at 1.99–2.12 Å
O ×2; neighbours 1 P at 1.58 Å, 2 Cr at 2.00–2.09 Å
O ×2; neighbours 1 P at 1.57 Å, 2 Cr at 1.99 Å
O ×2; neighbours 1 P at 1.55 Å, 2 Cr at 2.06–2.39 Å, 1 Li at 2.11 Å
O ×2; neighbours 1 P at 1.53 Å, 2 Cr at 2.05–2.29 Å
O ×2; neighbours 1 P at 1.57 Å, 2 Cr at 1.99 Å
O ×2; neighbours 1 P at 1.53 Å, 1 Li at 1.97 Å, 1 Cr at 2.06 Å
O ×2; neighbours 1 P at 1.52 Å, 2 Cr at 2.03–2.56 Å
O ×2; neighbours 1 P at 1.52 Å, 1 Li at 1.98 Å, 1 Cr at 2.03 Å
O ×2; neighbours 1 P at 1.52 Å, 2 Cr at 2.03–2.54 Å
Volume 235.6 Å³ per formula unit, formation energy -2.336 eV/atom

---

### Li5Cr6P5O24
Space group P1 (No. 1), 40 atoms in the conventional cell
Cell: a = 6.323 Å, b = 6.694 Å, c = 10.175 Å, α = 107.16 °, β = 107.23 °, γ = 90.41 °
Li ×1; neighbours 6 O at 1.89–2.48 Å
Li ×1; neighbours 5 O at 1.96–2.34 Å
Li ×1; neighbours 5 O at 1.93–2.47 Å
Li ×1; neighbours 6 O at 1.91–2.34 Å
Li ×1; neighbours 5 O at 1.88–2.40 Å
Cr ×1; neighbours 6 O at 1.81–2.10 Å
Cr ×1; neighbours 6 O at 1.82–2.56 Å
Cr ×1; neighbours 6 O at 1.93–2.09 Å
Cr ×1; neighbours 6 O at 1.86–2.21 Å
Cr ×1; neighbours 6 O at 1.83–2.17 Å
Cr ×1; neighbours 6 O at 1.95–2.04 Å
P ×1; neighbours 4 O at 1.52–1.55 Å
P ×1; neighbours 4 O at 1.52–1.57 Å
P ×1; neighbours 4 O at 1.51–1.59 Å
P ×1; neighbours 4 O at 1.52–1.58 Å
P ×1; neighbours 4 O at 1.51–1.60 Å
O ×1; neighbours 1 P at 1.52 Å, 1 Cr at 1.99 Å, 1 Li at 2.04 Å
O ×1; neighbours 3 Cr at 1.83–1.92 Å, 1 Li at 2.00 Å
O ×1; neighbours 2 Cr at 1.81 Å, 2 Li at 1.91–1.93 Å
O ×1; neighbours 1 P at 1.51 Å, 1 Cr at 1.95 Å, 1 Li at 2.46 Å
O ×1; neighbours 1 P at 1.55 Å, 2 Li at 2.00–2.21 Å, 1 Cr at 2.03 Å
O ×1; neighbours 1 P at 1.54 Å, 1 Cr at 2.01 Å, 2 Li at 2.01–2.30 Å
O ×1; neighbours 2 Cr at 1.86–1.90 Å, 2 Li at 1.88–1.97 Å
O ×1; neighbours 2 Cr at 1.87–1.91 Å, 2 Li at 1.89–1.96 Å
O ×1; neighbours 1 P at 1.51 Å, 1 Cr at 1.95 Å, 1 Li at 2.48 Å
O ×1; neighbours 1 P at 1.54 Å, 1 Cr at 1.93 Å, 1 Li at 2.07 Å
O ×1; neighbours 1 P at 1.55 Å, 1 Cr at 1.97 Å, 2 Li at 2.06–2.13 Å
O ×1; neighbours 1 P at 1.57 Å, 2 Cr at 2.00–2.21 Å
O ×1; neighbours 1 P at 1.52 Å, 1 Cr at 2.06 Å, 1 Li at 2.19 Å
O ×1; neighbours 1 P at 1.59 Å, 2 Cr at 2.03–2.09 Å, 1 Li at 2.34 Å
O ×1; neighbours 1 P at 1.52 Å, 1 Cr at 2.00 Å, 1 Li at 2.02 Å
O ×1; neighbours 1 P at 1.55 Å, 2 Cr at 2.08–2.31 Å, 1 Li at 2.34 Å
O ×1; neighbours 1 P at 1.58 Å, 3 Cr at 2.11–2.56 Å
O ×1; neighbours 1 P at 1.51 Å, 1 Cr at 1.96 Å, 1 Li at 2.40 Å
O ×1; neighbours 1 P at 1.51 Å, 1 Cr at 1.96 Å
O ×1; neighbours 1 P at 1.56 Å, 2 Cr at 2.06–2.10 Å
O ×1; neighbours 1 P at 1.52 Å, 1 Cr at 1.96 Å, 1 Li at 2.06 Å
O ×1; neighbours 1 P at 1.60 Å, 2 Cr at 2.02–2.04 Å, 1 Li at 2.18 Å
O ×1; neighbours 1 P at 1.55 Å, 1 Cr at 2.01 Å, 2 Li at 2.04–2.47 Å
O ×1; neighbours 1 P at 1.54 Å, 1 Cr at 1.96 Å, 1 Li at 2.02 Å
Volume 390.9 Å³ per formula unit, formation energy -2.457 eV/atom